Crystal structures (calculated, machine-learned potential, ±3 kJ/mol per atom)

AlFeO3
Space group Pnma (No. 62), 20 atoms in the conventional cell
Cell: a = 4.961 Å, b = 7.690 Å, c = 4.934 Å
Al ×4 at 0.4856 0.7500 0.4850
Fe ×4 at 0.0000 0.5000 0.5000
O ×8 at 0.8353 0.4193 0.1577
O ×4 at 0.8660 0.2500 0.6442
Volume 47.0 Å³ per formula unit, formation energy -1153 kJ/mol

AlFeO3
Space group Pna2_1 (No. 33), 20 atoms in the conventional cell
Cell: a = 5.056 Å, b = 4.885 Å, c = 7.151 Å
Al ×4 at 0.9828 0.9997 0.2955
Fe ×4 at 0.5457 0.0079 0.5248
O ×4 at 0.4302 0.6290 0.5532
O ×4 at 0.2747 0.1988 0.3807
O ×4 at 0.3569 0.1619 0.7457
Volume 44.2 Å³ per formula unit, formation energy -1215 kJ/mol

Al2FeO4
Space group R3m (No. 160), 168 atoms in the conventional cell
Cell: a = 5.728 Å, c = 56.515 Å
Al ×9 at 0.1702 0.8298 0.2084
Al ×9 at 0.8353 0.1647 0.2923
Al ×9 at 0.5000 0.5000 0.3747
Al ×3 at 0.6667 0.3333 0.2384
Al ×3 at 0.6667 0.3333 0.3334
Al ×9 at 0.1690 0.8310 0.4578
Al ×3 at 0.3333 0.6667 0.4161
Al ×3 at 0.6667 0.3333 0.4889
Fe ×3 at 0.6667 0.3333 0.1772
Fe ×3 at 0.3333 0.6667 0.2611
Fe ×3 at 0.3333 0.6667 0.1667
Fe ×3 at 0.0000 0.0000 0.2511
Fe ×3 at 0.0000 0.0000 0.3442
Fe ×3 at 0.6667 0.3333 0.4266
Fe ×3 at 0.3333 0.6667 0.3219
Fe ×3 at 0.0000 0.0000 0.4064
O ×9 at 0.0280 0.5140 0.1906
O ×3 at 0.3333 0.6667 0.2262
O ×9 at 0.6917 0.8459 0.2751
O ×9 at 0.8386 0.1614 0.2268
O ×3 at 0.0000 0.0000 0.3099
O ×3 at 0.0000 0.0000 0.1887
O ×9 at 0.3745 0.1873 0.3556
O ×9 at 0.5233 0.4767 0.3113
O ×3 at 0.6667 0.3333 0.2710
O ×3 at 0.6667 0.3333 0.3919
O ×9 at 0.0427 0.5213 0.4382
O ×9 at 0.1865 0.8135 0.3944
O ×3 at 0.3333 0.6667 0.3577
O ×3 at 0.3333 0.6667 0.4752
O ×9 at 0.8339 0.1661 0.4766
O ×3 at 0.0000 0.0000 0.4425
Volume 66.9 Å³ per formula unit, formation energy -1948 kJ/mol
Same arrangement of atoms: ZnCo2O4, CoAl2O4, MnV2O4, MgAl2O4

AlFeO3
Space group P6_3/mmc (No. 194), 10 atoms in the conventional cell
Cell: a = 3.110 Å, c = 11.817 Å
Al ×2 at 0.0000 0.0000 0.0000
Fe ×2 at 0.3333 0.6667 0.2500
O ×4 at 0.6667 0.3333 0.9235
O ×2 at 0.0000 0.0000 0.7500
Volume 49.5 Å³ per formula unit, formation energy -1150 kJ/mol
Same arrangement of atoms: AlVO3, NiAlO3, CoAlO3, InGaO3

Al4Fe3O12
Space group Cm (No. 8), 76 atoms in the conventional cell
Cell: a = 9.580 Å, b = 5.790 Å, c = 13.816 Å, β = 91.88 °
Al ×2 at 0.1546 0.0000 0.9571
Al ×2 at 0.4984 0.0000 0.6202
Al ×2 at 0.8255 0.0000 0.2953
Al ×2 at 0.5018 0.0000 0.9942
Al ×2 at 0.1715 0.0000 0.3338
Al ×2 at 0.9988 0.0000 0.5097
Al ×2 at 0.1740 0.0000 0.7160
Al ×2 at 0.8456 0.0000 0.0346
Fe ×4 at 0.4123 0.2565 0.8255
Fe ×4 at 0.7491 0.2508 0.5030
Fe ×4 at 0.5832 0.7521 0.1650
O ×2 at 0.3338 0.0000 0.9202
O ×2 at 0.6697 0.0000 0.5734
O ×2 at 0.0026 0.0000 0.2555
O ×2 at 0.4842 0.0000 0.7497
O ×2 at 0.8435 0.0000 0.4236
O ×2 at 0.1548 0.0000 0.0903
O ×4 at 0.5660 0.2434 0.9177
O ×4 at 0.4180 0.7455 0.5737
O ×4 at 0.7339 0.7457 0.2579
O ×4 at 0.2608 0.7493 0.7556
O ×4 at 0.5973 0.7125 0.4279
O ×4 at 0.4317 0.2443 0.0779
O ×2 at 0.8411 0.0000 0.9070
O ×2 at 0.1611 0.0000 0.5889
O ×2 at 0.5147 0.0000 0.2247
O ×2 at 0.0060 0.0000 0.7578
O ×2 at 0.3170 0.0000 0.4277
O ×2 at 0.6698 0.0000 0.0737
Volume 191.5 Å³ per formula unit, formation energy -4167 kJ/mol

AlFe3O6
Space group P-3m1 (No. 164), 40 atoms in the conventional cell
Cell: a = 5.837 Å, c = 14.369 Å
Al ×2 at 0.3333 0.6667 0.4531
Al ×2 at 0.0000 0.0000 0.1301
Fe ×3 at 0.5000 0.5000 0.0000
Fe ×6 at 0.1703 0.8297 0.6687
Fe ×2 at 0.3333 0.6667 0.8275
Fe ×1 at 0.0000 0.0000 0.5000
O ×2 at 0.6667 0.3333 0.9395
O ×2 at 0.3333 0.6667 0.5774
O ×2 at 0.0000 0.0000 0.2560
O ×6 at 0.6646 0.8323 0.9133
O ×6 at 0.3233 0.1616 0.5826
O ×6 at 0.9684 0.4842 0.2595
Volume 106.0 Å³ per formula unit, formation energy -1960 kJ/mol
Same arrangement of atoms: AlCr3O6